Crystal structures (computed, machine-learned potential, ±0.05 eV/atom)

CsHgSbSe3
Space group Cc (No. 9), 24 atoms in the conventional cell
Cell: a = 4.449 Å, b = 15.199 Å, c = 11.283 Å, β = 90.97 °
Cs ×4; neighbours 8 Se at 3.55–3.95 Å
Hg ×4; neighbours 4 Se at 2.59–2.87 Å
Sb ×4; neighbours 3 Se at 2.63 Å
Se ×4; neighbours 1 Hg at 2.59 Å, 1 Sb at 2.63 Å, 3 Cs at 3.71–3.84 Å
Se ×4; neighbours 1 Hg at 2.63 Å, 1 Sb at 2.63 Å, 3 Cs at 3.67–3.95 Å
Se ×4; neighbours 1 Sb at 2.63 Å, 2 Hg at 2.66–2.87 Å, 2 Cs at 3.55–3.65 Å
Volume 190.7 Å³ per formula unit, formation energy −0.639 eV/atom

---

Ba2CuUO6
Space group I4/m (No. 87), 20 atoms in the conventional cell
Cell: a = 5.756 Å, c = 8.811 Å
Ba ×4; neighbours 12 O at 2.88–3.09 Å
U ×2; neighbours 6 O at 2.02–2.09 Å
Cu ×2; neighbours 6 O at 1.99–2.39 Å
O ×4; neighbours 1 U at 2.02 Å, 1 Cu at 2.39 Å, 4 Ba at 2.88 Å
O ×8; neighbours 1 Cu at 1.99 Å, 1 U at 2.09 Å, 4 Ba at 2.91–3.09 Å
Volume 145.9 Å³ per formula unit, formation energy −2.907 eV/atom
Same arrangement of atoms: Sr2CoWO6, Sr2NiMoO6, Sr2ZrTiO6, Sr2MgOsO6

---

UC2AsN2O4F2
Space group Fddd (No. 70), 192 atoms in the conventional cell
Cell: a = 7.643 Å, b = 16.869 Å, c = 20.358 Å
U ×16; neighbours 2 F at 2.03 Å, 4 O at 2.13–2.19 Å
As ×16; neighbours 4 O at 1.67 Å
C ×32; neighbours 2 N at 1.43 Å, 2 C at 1.53–1.69 Å
N ×32; neighbours 2 C at 1.43 Å, 1 N at 1.64 Å
O ×32; neighbours 1 As at 1.67 Å, 1 U at 2.13 Å
O ×32; neighbours 1 As at 1.68 Å, 1 U at 2.19 Å
F ×32; neighbours 1 U at 2.03 Å
Volume 164.0 Å³ per formula unit, formation energy −1.092 eV/atom

---

Li5Fe11O16
Space group C2/m (No. 12), 64 atoms in the conventional cell
Cell: a = 10.217 Å, b = 5.935 Å, c = 10.241 Å, β = 108.74 °
Li ×4; neighbours 6 O at 2.11–2.16 Å
Li ×4; neighbours 6 O at 2.08–2.17 Å
Li ×2; neighbours 6 O at 2.14 Å
Fe ×2; neighbours 6 O at 2.08 Å
Fe ×4; neighbours 6 O at 2.03–2.07 Å
Fe ×8; neighbours 6 O at 2.01–2.09 Å
Fe ×2; neighbours 6 O at 2.04–2.14 Å
Fe ×4; neighbours 6 O at 2.08–2.11 Å
Fe ×2; neighbours 6 O at 2.08–2.14 Å
O ×8; neighbours 4 Fe at 2.03–2.08 Å, 2 Li at 2.11–2.14 Å
O ×8; neighbours 5 Fe at 2.07–2.14 Å, 1 Li at 2.08 Å
O ×4; neighbours 4 Fe at 2.05–2.10 Å, 2 Li at 2.14 Å
O ×4; neighbours 4 Fe at 2.04–2.10 Å, 2 Li at 2.16 Å
O ×4; neighbours 3 Fe at 2.01–2.03 Å, 3 Li at 2.14 Å
O ×4; neighbours 4 Fe at 2.06–2.08 Å, 2 Li at 2.17 Å
Volume 294.0 Å³ per formula unit, formation energy −1.757 eV/atom

---

LaReN3
Space group Pm-3m (No. 221), 5 atoms in the conventional cell
Cell: a = 3.933 Å
La ×1; neighbours 12 N at 2.78 Å
Re ×1; neighbours 6 N at 1.97 Å
N ×3; neighbours 2 Re at 1.97 Å, 4 La at 2.78 Å
Volume 60.9 Å³ per formula unit, formation energy −0.718 eV/atom
Same arrangement of atoms: NaMgO3, HgSiO3, CoPaO3, PbZrO3

---

Zr11VO24
Space group P1 (No. 1), 36 atoms in the conventional cell
Cell: a = 6.805 Å, b = 7.207 Å, c = 9.463 Å, α = 93.50 °, β = 91.43 °, γ = 116.08 °
Zr ×1; neighbours 7 O at 2.05–2.25 Å
Zr ×1; neighbours 7 O at 2.05–2.28 Å
Zr ×1; neighbours 7 O at 2.02–2.29 Å
Zr ×1; neighbours 7 O at 2.06–2.26 Å
Zr ×1; neighbours 7 O at 2.03–2.29 Å
Zr ×1; neighbours 7 O at 2.05–2.28 Å
Zr ×1; neighbours 7 O at 2.01–2.31 Å
Zr ×1; neighbours 7 O at 2.04–2.30 Å
Zr ×1; neighbours 7 O at 2.02–2.32 Å
Zr ×1; neighbours 7 O at 2.03–2.34 Å
Zr ×1; neighbours 7 O at 2.04–2.33 Å
V ×1; neighbours 6 O at 1.73–2.28 Å
O ×1; neighbours 4 Zr at 2.12–2.29 Å
O ×1; neighbours 3 Zr at 2.01–2.16 Å
O ×1; neighbours 3 Zr at 2.02–2.14 Å
O ×1; neighbours 1 V at 1.89 Å, 2 Zr at 2.07–2.09 Å
O ×1; neighbours 3 Zr at 2.06–2.13 Å
O ×1; neighbours 3 Zr at 2.03–2.19 Å
O ×1; neighbours 1 V at 1.88 Å, 2 Zr at 2.06–2.17 Å
O ×1; neighbours 1 V at 2.11 Å, 3 Zr at 2.15–2.28 Å
O ×1; neighbours 4 Zr at 2.14–2.28 Å
O ×1; neighbours 4 Zr at 2.13–2.31 Å
O ×1; neighbours 3 Zr at 2.05–2.14 Å
O ×1; neighbours 4 Zr at 2.13–2.26 Å
O ×1; neighbours 4 Zr at 2.14–2.28 Å
O ×1; neighbours 3 Zr at 2.11–2.33 Å, 1 V at 2.19 Å
O ×1; neighbours 4 Zr at 2.12–2.29 Å
O ×1; neighbours 4 Zr at 2.14–2.26 Å
O ×1; neighbours 3 Zr at 2.09–2.18 Å, 1 V at 2.28 Å
O ×1; neighbours 3 Zr at 2.04–2.14 Å
O ×1; neighbours 1 V at 1.73 Å, 2 Zr at 2.30–2.34 Å
O ×1; neighbours 3 Zr at 2.04–2.15 Å
O ×1; neighbours 3 Zr at 2.03–2.14 Å
O ×1; neighbours 3 Zr at 2.02–2.15 Å
O ×1; neighbours 3 Zr at 2.06–2.11 Å
O ×1; neighbours 4 Zr at 2.14–2.32 Å
Volume 415.4 Å³ per formula unit, formation energy −3.669 eV/atom